Lowest-energy products of mixtures of solids, 0 K (computed, from a machine-learned potential)

7 SnI2 + 7 TlI -> Tl4SnI6 + 3 TlSn2I5
Formation energies (eV): SnI2 -1.5551; TlI -1.2798; Tl4SnI6 -6.7752; TlSn2I5 -4.4951.
ΔE = 1×(-6.7752) + 3×(-4.4951) − 7×(-1.5551) − 7×(-1.2798) ≈ -0.42 ± 0.3 eV

RbI + Ir: no products of lower energy found

3 GeTe + U -> 3 Ge + UTe3
Formation energies (eV): GeTe -0.13; U 0.00; Ge 0.00; UTe3 -3.38.
ΔE = 3×(0.00) + 1×(-3.38) − 3×(-0.13) − 1×(0.00) = -2.99 ± 0.3 eV

3 MoSe2 + 4 Pm -> 3 Mo + 2 Pm2Se3
Formation energies (eV): MoSe2 -2.290; Pm 0.000; Mo 0.000; Pm2Se3 -11.174.
ΔE = 3×(0.000) + 2×(-11.174) − 3×(-2.290) − 4×(0.000) ≈ -15.48 ± 0.5 eV

MgF2 + Au: no products of lower energy found

YbBr3 + TcBr4: no products of lower energy found


MnO2 + Ga2O3: no products of lower energy found
3 Tl2S + Rb2S ⟶ 4 Tl + 2 RbTlS2   0 ± 9 kcal/mol
Lu2Se3 + As2Se3: no products of lower energy found


4 TlCl3 + 3 Al → Tl + 3 TlAlCl4
Formation energies (kcal/mol): TlCl3 −74.9; Al 0.0; Tl 0.0; TlAlCl4 −229.6.
ΔE = 1×(0.0) + 3×(−229.6) − 4×(−74.9) − 3×(0.0) ≈ −389 ± 9 kcal/mol

GdCl3 + Ga: no products of lower energy found

ZnCl2 + Mg → Zn + MgCl2
Formation energies (kcal/mol): ZnCl2 −100.4; Mg 0.0; Zn 0.0; MgCl2 −153.8.
ΔE = 1×(0.0) + 1×(−153.8) − 1×(−100.4) − 1×(0.0) ≈ −53 ± 1.8 kcal/mol

InI3 + PmI3: no products of lower energy found


3 GeI2 + 2 Y ⟶ 3 Ge + 2 YI3   -238 ± 5 kcal/mol
RbBr + ThBr4: no products of lower energy found
3 SiBr4 + 4 Tb ⟶ 3 Si + 4 TbBr3   -424 ± 9 kcal/mol
Fe2O3 + 6 Li ⟶ 2 Fe + 3 Li2O   -232 ± 5 kcal/mol
MnI2 + EuI2: no products of lower energy found
YbCl3 + CCl3: no products of lower energy found


CaTe + Ce: no products of lower energy found
RhCl3 + Gd → Rh + GdCl3   −7.32 ± 0.1 eV
Rh2O3 + 2 Sc → 2 Rh + Sc2O3   −15.64 ± 0.14 eV
CaS + Rh: no products of lower energy found
ZrCl4 + DyCl3: no products of lower energy found
IrO2 + H2O: no products of lower energy found
OsO2 + P2O5: no products of lower energy found
Ga2S3 + OsS2: no products of lower energy found


2 PuS2 + 3 NiS → Ni3S4 + Pu2S3   -51 ± 30 kJ/mol
IrCl3 + Tm → Ir + TmCl3   -746 ± 10 kJ/mol
IrCl3 + UCl6: no products of lower energy found